# Relaxed crystal structure (computed, ±0.03 eV per atom)

### ZnCoFe4O8
Space group F-43m (No. 216), 56 atoms in the conventional cell
Cell: a = 8.395 Å
Zn ×4 at 0.7500 0.7500 0.2500; neighbours 4 O at 1.97 Å
Fe ×16 at 0.6250 0.1250 0.1250; neighbours 6 O at 2.01 Å
Co ×4 at 0.0000 0.0000 0.0000; neighbours 4 O at 1.97 Å
O ×16 at 0.3855 0.3855 0.3855; neighbours 1 Zn at 1.97 Å, 3 Fe at 2.01 Å
O ×16 at 0.8647 0.3647 0.3647; neighbours 1 Co at 1.97 Å, 3 Fe at 2.02 Å
Volume 147.9 Å³ per formula unit, formation energy -23.63 eV per formula unit
Same arrangement of atoms: CdMnCr4Se8, AgCr4InSe8, CdMnCr4S8, LiCr4InS8

# Relaxed crystal structures (±5 kJ/mol per atom)

### FeCoP
Space group Pnma (No. 62), 12 atoms in the conventional cell
Cell: a = 5.718 Å, b = 3.509 Å, c = 6.520 Å
Fe ×4 at 0.0331 0.2500 0.3363; neighbours 5 P at 2.26–2.54 Å, 6 Co at 2.64–2.70 Å, 6 Fe at 2.79–3.51 Å
Co ×4 at 0.1402 0.2500 0.9340; neighbours 4 P at 2.15–2.21 Å, 2 Co at 2.53 Å, 6 Fe at 2.64–2.70 Å
P ×4 at 0.7583 0.2500 0.8787; neighbours 4 Co at 2.15–2.21 Å, 5 Fe at 2.26–2.54 Å
Volume 32.7 Å³ per formula unit, formation energy −150 kJ/mol

### PrFeCo4
Space group P-6m2 (No. 187), 6 atoms in the conventional cell
Cell: a = 5.072 Å, c = 3.910 Å
Pr ×1 at 0.6667 0.3333 0.0000; neighbours 15 Co at 2.93–3.20 Å, 3 Fe at 2.93 Å, 8 Pr at 3.91–5.07 Å
Fe ×1 at 0.0000 0.0000 0.0000; neighbours 9 Co at 2.45–2.93 Å, 3 Pr at 2.93 Å
Co ×1 at 0.3333 0.6667 0.0000; neighbours 6 Co at 2.44 Å, 3 Fe at 2.93 Å, 3 Pr at 2.93 Å
Co ×3 at 0.1679 0.3357 0.5000; neighbours 6 Co at 2.44–2.55 Å, 2 Fe at 2.45 Å, 4 Pr at 3.20 Å
Volume 87.1 Å³ per formula unit, formation energy −39 kJ/mol

### PrFeCo
Space group Imma (No. 74), 12 atoms in the conventional cell
Cell: a = 5.114 Å, b = 5.413 Å, c = 7.234 Å
Pr ×4 at 0.0000 0.7500 0.3739; neighbours 6 Fe at 3.01–3.12 Å, 6 Co at 3.02 Å, 4 Pr at 3.12–3.26 Å
Fe ×4 at 0.7500 0.7500 0.7500; neighbours 2 Fe at 2.56 Å, 4 Co at 2.60 Å, 6 Pr at 3.01–3.12 Å
Co ×4 at 0.5000 0.5000 0.5000; neighbours 4 Fe at 2.60 Å, 2 Co at 2.71 Å, 6 Pr at 3.02 Å
Volume 50.1 Å³ per formula unit, formation energy −16 kJ/mol

### YReFe6Co5
Space group Imm2 (No. 44), 26 atoms in the conventional cell
Cell: a = 4.678 Å, b = 8.410 Å, c = 8.416 Å
Y ×2 at 0.0000 0.0000 0.9971; neighbours 7 Co at 2.95–3.03 Å, 12 Fe at 3.00–3.21 Å, 1 Re at 3.08 Å, 2 Y at 4.68 Å
Fe ×8 at 0.7506 0.7505 0.7484; neighbours 4 Fe at 2.33–2.42 Å, 5 Co at 2.40–2.60 Å, 1 Re at 2.60 Å, 2 Y at 3.19–3.21 Å
Fe ×2 at 0.5000 0.0000 0.2247; neighbours 4 Fe at 2.42 Å, 4 Co at 2.60–2.69 Å, 2 Re at 2.61 Å, 2 Y at 3.02 Å
Fe ×2 at 0.5000 0.0000 0.7741; neighbours 4 Fe at 2.41 Å, 6 Co at 2.57–2.69 Å, 2 Y at 3.00 Å
Co ×4 at 0.5000 0.8606 0.5006; neighbours 5 Co at 2.34–2.89 Å, 6 Fe at 2.57–2.60 Å, 2 Re at 2.86 Å, 1 Y at 3.03 Å
Co ×2 at 0.0000 0.0000 0.6463; neighbours 1 Re at 2.38 Å, 6 Fe at 2.55–2.57 Å, 6 Co at 2.61–2.89 Å, 1 Y at 2.95 Å
Co ×4 at 0.0000 0.2731 0.5000; neighbours 6 Fe at 2.40–2.69 Å, 1 Re at 2.57 Å, 3 Co at 2.60 Å, 2 Y at 3.02 Å
Re ×2 at 0.0000 0.0000 0.3630; neighbours 7 Co at 2.38–2.86 Å, 6 Fe at 2.60–2.61 Å, 1 Y at 3.08 Å
Volume 165.6 Å³ per formula unit, formation energy −6 kJ/mol

### CoFeRh4S8
Space group F-43m (No. 216), 56 atoms in the conventional cell
Cell: a = 9.851 Å
Fe ×4 at 0.0000 0.0000 0.5000; neighbours 4 S at 2.33 Å
Co ×4 at 0.7500 0.7500 0.7500; neighbours 4 S at 2.32 Å
Rh ×16 at 0.6250 0.1250 0.6250; neighbours 6 S at 2.35 Å
S ×16 at 0.8860 0.8860 0.8860; neighbours 1 Co at 2.32 Å, 3 Rh at 2.36 Å
S ×16 at 0.3635 0.8635 0.8635; neighbours 1 Fe at 2.33 Å, 3 Rh at 2.35 Å
Volume 239.0 Å³ per formula unit, formation energy −740 kJ/mol

### Co8FeS8
Space group Fm-3m (No. 225), 68 atoms in the conventional cell
Cell: a = 9.785 Å
Fe ×4 at 0.0000 0.0000 0.0000; neighbours 6 S at 2.30 Å
Co ×32 at 0.6260 0.1260 0.8740; neighbours 4 S at 2.10–2.21 Å, 3 Co at 2.47 Å
S ×8 at 0.7500 0.2500 0.7500; neighbours 4 Co at 2.10 Å
S ×24 at 0.0000 0.0000 0.2350; neighbours 4 Co at 2.21 Å, 1 Fe at 2.30 Å
Volume 234.2 Å³ per formula unit, formation energy −849 kJ/mol